Polymorphs of MgY2V2O8 (calculated, ±7 meV/atom)

1) C2, 169.5 Å³ per formula unit, energy above the lowest 0 meV/atom; a = 6.386 Å, b = 10.130 Å, c = 6.134 Å, β = 121.3 °
   Y: 8 O at 2.23–2.54 Å
   Mg: 4 O at 1.93–1.95 Å
   V: 4 O at 1.73–1.89 Å
   O: 1 V at 1.73–1.89 Å, 0 to 1 Mg at 1.93–1.95 Å, 2 Y at 2.23–2.54 Å

2) C2, 178.6 Å³ per formula unit, energy above the lowest 3 meV/atom; a = 6.487 Å, b = 14.251 Å, c = 4.996 Å, β = 129.3 °
   Y: 6 O at 2.19–2.40 Å
   Mg: 4 O at 1.95–1.97 Å
   V: 6 O at 1.84–2.26 Å
   O: 1 to 2 V at 1.84–2.26 Å, 0 to 1 Mg at 1.95–1.97 Å, 1 to 2 Y at 2.19–2.40 Å